Crystal structures (computed, ±1.2 kcal/mol per atom)

### PrPtIn3
Space group Pm-3n (No. 223), 40 atoms in the conventional cell
Cell: a = 9.662 Å
Pr ×2 at 0.0000 0.0000 0.0000; neighbours 12 In at 3.41 Å, 8 Pt at 4.18 Å
Pr ×6 at 0.2500 0.0000 0.5000; neighbours 12 In at 3.33–3.42 Å, 4 Pt at 3.42 Å, 2 Pr at 4.83 Å
In ×24 at 0.0000 0.1526 0.3184; neighbours 2 Pt at 2.68 Å, 4 In at 2.95–3.51 Å, 4 Pr at 3.33–3.42 Å
Pt ×8 at 0.2500 0.2500 0.2500; neighbours 6 In at 2.68 Å, 5 Pr at 3.42–4.18 Å
Volume 112.7 Å³ per formula unit, formation energy -87 kcal/mol
Same arrangement of atoms: CePtIn3, SmPtIn3

### Pr5Pt2In4
Space group Pbam (No. 55), 22 atoms in the conventional cell
Cell: a = 8.135 Å, b = 18.382 Å, c = 3.771 Å
Pr ×4 at 0.1210 0.4178 0.5000; neighbours 2 Pt at 2.93 Å, 6 In at 3.30–3.47 Å, 6 Pr at 3.43–4.02 Å
Pr ×4 at 0.2411 0.2219 0.5000; neighbours 4 Pt at 2.98–3.02 Å, 6 In at 3.37–3.41 Å, 7 Pr at 3.73–4.53 Å
Pr ×2 at 0.0000 0.0000 0.5000; neighbours 8 In at 3.29–3.38 Å, 6 Pr at 3.43–4.53 Å
In ×4 at 0.4317 0.3503 0.0000; neighbours 2 Pt at 2.93–3.47 Å, 1 In at 3.25 Å, 8 Pr at 3.38–3.41 Å
In ×4 at 0.2894 0.0712 0.0000; neighbours 1 Pt at 2.95 Å, 1 In at 3.25 Å, 8 Pr at 3.29–3.47 Å
Pt ×4 at 0.0180 0.3044 0.0000; neighbours 3 In at 2.93–3.47 Å, 6 Pr at 2.93–3.02 Å
Volume 282.0 Å³ per formula unit, formation energy -220 kcal/mol

### PrRhIn2
Space group Cmcm (No. 63), 16 atoms in the conventional cell
Cell: a = 4.465 Å, b = 10.115 Å, c = 7.706 Å
Pr ×4 at 0.5000 0.4330 0.2500; neighbours 5 Rh at 2.78–4.11 Å, 10 In at 3.29–3.46 Å, 4 Pr at 4.08–4.47 Å
In ×8 at 0.5000 0.1452 0.0509; neighbours 3 Rh at 2.75–2.78 Å, 4 In at 3.04–3.18 Å, 5 Pr at 3.29–3.46 Å
Rh ×4 at 0.0000 0.2081 0.2500; neighbours 6 In at 2.75–2.78 Å, 5 Pr at 2.78–4.11 Å
Volume 87.0 Å³ per formula unit, formation energy -70 kcal/mol